Crystal structures (computed, ±0.05 eV/atom)

### Nb4Rh2C
Space group Fd-3m (No. 227), 112 atoms in the conventional cell, origin choice 2
Cell: a = 11.864 Å
Nb ×16 at 0.0000 0.7500 0.2500; neighbours 6 Rh at 2.59 Å, 6 Nb at 3.09 Å
Nb ×48 at 0.8750 0.8750 0.6913; neighbours 2 C at 2.21 Å, 4 Rh at 2.75–3.09 Å, 10 Nb at 3.08–3.17 Å
Rh ×32 at 0.7880 0.9620 0.4620; neighbours 9 Nb at 2.59–3.09 Å, 3 Rh at 2.92 Å
C ×16 at 0.5000 0.7500 0.2500; neighbours 6 Nb at 2.21 Å
Volume 104.4 Å³ per formula unit, formation energy -0.495 eV/atom
Same arrangement of atoms: Mo4Co2C, Nb4Ni2C, Mo4Ni2C, Nb4Zn2C

### NbRu3C
Space group Pm-3m (No. 221), 5 atoms in the conventional cell
Cell: a = 4.023 Å
Nb ×1 at 0.0000 0.0000 0.0000; neighbours 12 Ru at 2.85 Å, 6 Nb at 4.02 Å
Ru ×3 at 0.0000 0.5000 0.5000; neighbours 2 C at 2.01 Å, 8 Ru at 2.85 Å, 4 Nb at 2.85 Å
C ×1 at 0.5000 0.5000 0.5000; neighbours 6 Ru at 2.01 Å
Volume 65.1 Å³ per formula unit, formation energy -0.045 eV/atom
Same arrangement of atoms: ZrRh3B, ErPd3B, YPt3B, YbRu3C

### Nb2CS
Space group P6_3/mmc (No. 194), 8 atoms in the conventional cell
Cell: a = 3.295 Å, c = 11.504 Å
Nb ×4 at 0.6667 0.3333 0.9041; neighbours 3 C at 2.20 Å, 3 S at 2.60 Å
C ×2 at 0.0000 0.0000 0.0000; neighbours 6 Nb at 2.20 Å
S ×2 at 0.3333 0.6667 0.7500; neighbours 6 Nb at 2.60 Å
Volume 54.1 Å³ per formula unit, formation energy -0.974 eV/atom
Same arrangement of atoms: CaMnN2, NaFeO2, Hf2CS

### Nb2CS2
Space group P-3m1 (No. 164), 5 atoms in the conventional cell
Cell: a = 3.263 Å, c = 8.581 Å
Nb ×2 at 0.6667 0.3333 0.8612; neighbours 3 C at 2.23 Å, 3 S at 2.48 Å
C ×1 at 0.0000 0.0000 0.0000; neighbours 6 Nb at 2.23 Å
S ×2 at 0.6667 0.3333 0.3272; neighbours 3 Nb at 2.48 Å
Volume 79.1 Å³ per formula unit, formation energy -1.015 eV/atom
Same arrangement of atoms: Sm2Br2O


Crystal structures (±6 kJ/mol per atom)

### TaNbC2
Space group R-3m (No. 166), 12 atoms in the conventional cell
Cell: a = 3.150 Å, c = 15.446 Å
Ta ×3 at 0.3333 0.6667 0.6667
Nb ×3 at 0.6667 0.3333 0.8333
C ×6 at 0.3333 0.6667 0.9179
Volume 44.3 Å³ per formula unit, formation energy -273 kJ/mol

### UNbC2
Space group R-3m (No. 166), 12 atoms in the conventional cell
Cell: a = 3.274 Å, c = 16.638 Å
U ×3 at 0.3333 0.6667 0.6667
Nb ×3 at 0.6667 0.3333 0.8333
C ×6 at 0.0000 0.0000 0.7573
Volume 51.5 Å³ per formula unit, formation energy -236 kJ/mol
Same arrangement of atoms: TiMoC2

### NbVC2
Space group R-3m (No. 166), 12 atoms in the conventional cell
Cell: a = 3.067 Å, c = 14.846 Å
Nb ×3 at 0.0000 0.0000 0.0000
V ×3 at 0.3333 0.6667 0.1667
C ×6 at 0.6667 0.3333 0.0878
Volume 40.3 Å³ per formula unit, formation energy -205 kJ/mol
Same arrangement of atoms: UZrC2, YUSb2, ZrWC2

### Nb4WC5
Space group R-3m (No. 166), 30 atoms in the conventional cell
Cell: a = 3.139 Å, c = 38.409 Å
Nb ×6 at 0.3333 0.6667 0.5659
Nb ×6 at 0.6667 0.3333 0.6330
W ×3 at 0.0000 0.0000 0.5000
C ×6 at 0.0000 0.0000 0.4007
C ×3 at 0.6667 0.3333 0.3333
C ×6 at 0.3333 0.6667 0.4681
Volume 109.2 Å³ per formula unit, formation energy -477 kJ/mol
Same arrangement of atoms: Zr4WC5, Zr4MoC5, Pu4ZrC5, Ta4WC5

### Nb4Zn2C
Space group Fd-3m (No. 227), 112 atoms in the conventional cell, origin choice 2
Cell: a = 11.852 Å
Nb ×48 at 0.8750 0.1851 0.3750
Nb ×16 at 0.5000 0.0000 0.0000
Zn ×32 at 0.7855 0.7855 0.2855
C ×16 at 0.5000 0.5000 0.0000
Volume 104.0 Å³ per formula unit, formation energy -178 kJ/mol
Same arrangement of atoms: Mo4Ni2C, Nb4Rh2C, Mo4Fe2C, Mo4Co2C

### ZrNb3C4
Space group R-3m (No. 166), 24 atoms in the conventional cell
Cell: a = 3.190 Å, c = 31.285 Å
Zr ×3 at 0.6667 0.3333 0.3333
Nb ×6 at 0.6667 0.3333 0.0852
Nb ×3 at 0.3333 0.6667 0.1667
C ×6 at 0.3333 0.6667 0.2890
C ×6 at 0.6667 0.3333 0.2076
Volume 91.9 Å³ per formula unit, formation energy -598 kJ/mol
Same arrangement of atoms: Ti3WC4